Relaxed crystal structures (calculated, ±6 kJ/mol per atom)

### U2Co6Al19
Space group C2/m (No. 12), 108 atoms in the conventional cell
Cell: a = 17.408 Å, b = 11.966 Å, c = 8.139 Å, β = 103.95 °
U ×4 at 0.7809 0.5000 0.2549
U ×4 at 0.7813 0.5000 0.7750
Al ×8 at 0.0265 0.1727 0.3622
Al ×8 at 0.8603 0.6750 0.0547
Al ×8 at 0.9475 0.3819 0.8451
Al ×8 at 0.1493 0.6667 0.4489
Al ×8 at 0.7524 0.2492 0.2397
Al ×4 at 0.0000 0.1677 0.0000
Al ×4 at 0.4111 0.5000 0.8154
Al ×4 at 0.4183 0.5000 0.3551
Al ×8 at 0.3168 0.3852 0.5338
Al ×8 at 0.6660 0.6119 0.9535
Al ×8 at 0.9457 0.3830 0.3516
Co ×8 at 0.1213 0.1989 0.1886
Co ×8 at 0.8840 0.1973 0.3291
Co ×4 at 0.0638 0.5000 0.9075
Co ×4 at 0.9373 0.5000 0.5941
Volume 411.3 Å³ per formula unit, formation energy −1119 kJ/mol

### U3Co4Al12
Space group P6_3/mmc (No. 194), 38 atoms in the conventional cell
Cell: a = 8.639 Å, c = 9.239 Å
U ×6 at 0.1984 0.3969 0.2500
Al ×6 at 0.5607 0.1213 0.2500
Al ×12 at 0.1607 0.3215 0.5776
Al ×4 at 0.3333 0.6667 0.0139
Al ×2 at 0.0000 0.0000 0.2500
Co ×6 at 0.5000 0.0000 0.0000
Co ×2 at 0.0000 0.0000 0.0000
Volume 298.6 Å³ per formula unit, formation energy −767 kJ/mol

---

Relaxed crystal structure (±0.07 eV/atom)

### UCoAl
Space group Amm2 (No. 38), 24 atoms in the conventional cell
Cell: a = 8.051 Å, b = 5.272 Å, c = 9.148 Å
U ×4 at 0.3004 0.5000 0.1686; neighbours 5 Co at 2.84–3.09 Å, 7 Al at 3.07–3.11 Å, 8 U at 3.21–4.85 Å
U ×4 at 0.1631 0.0000 0.3291; neighbours 7 U at 2.63–4.85 Å, 7 Co at 2.93–3.08 Å, 5 Al at 3.03–3.14 Å
Al ×4 at 0.2381 0.0000 0.0040; neighbours 4 Co at 2.46–2.59 Å, 2 Al at 2.64 Å, 6 U at 3.03–3.14 Å
Al ×4 at 0.5000 0.7565 0.4132; neighbours 4 Al at 2.57–2.71 Å, 2 Co at 2.57–2.71 Å, 6 U at 3.07–3.11 Å
Co ×2 at 0.5000 0.0000 0.1693; neighbours 6 Al at 2.57–2.71 Å, 6 U at 3.08 Å
Co ×4 at 0.0000 0.7429 0.0846; neighbours 2 Al at 2.46 Å, 4 Co at 2.56–2.71 Å, 6 U at 2.84–2.97 Å
Co ×2 at 0.0000 0.5000 0.3320; neighbours 2 Al at 2.48 Å, 4 Co at 2.60–2.68 Å, 6 U at 2.84–2.95 Å
Volume 48.5 Å³ per formula unit, formation energy -0.322 eV/atom